Crystal structures (calculated, from a machine-learned potential, ±5 kJ/mol per atom)

### CaMn2P2
Space group P-3m1 (No. 164), 5 atoms in the conventional cell
Cell: a = 4.106 Å, c = 6.806 Å
Ca ×1 at 0.0000 0.0000 0.0000; neighbours 6 P at 2.96 Å, 6 Mn at 3.49 Å, 6 Ca at 4.11 Å
Mn ×2 at 0.3333 0.6667 0.6243; neighbours 4 P at 2.48–2.50 Å, 3 Mn at 2.91 Å, 3 Ca at 3.49 Å
P ×2 at 0.6667 0.3333 0.7402; neighbours 4 Mn at 2.48–2.50 Å, 3 Ca at 2.96 Å
Volume 99.4 Å³ per formula unit, formation energy −422 kJ/mol
Same arrangement of atoms: SrMn2As2, EuZn2P2, CaCd2P2, Li2CeP2

---

### Y2FePd
Space group Amm2 (No. 38), 8 atoms in the conventional cell
Cell: a = 4.156 Å, b = 3.929 Å, c = 10.643 Å
Y ×2 at 0.0000 0.5000 0.4793; neighbours 4 Pd at 2.97 Å, 3 Fe at 3.01–3.03 Å, 10 Y at 3.62–4.16 Å
Y ×2 at 0.5000 0.0000 0.2710; neighbours 4 Fe at 2.97 Å, 3 Pd at 3.00–3.04 Å, 10 Y at 3.62–4.16 Å
Fe ×2 at 0.0000 0.5000 0.1965; neighbours 2 Pd at 2.58 Å, 7 Y at 2.97–3.03 Å
Pd ×2 at 0.5000 0.0000 0.5532; neighbours 2 Fe at 2.58 Å, 7 Y at 2.97–3.04 Å
Volume 86.9 Å³ per formula unit, formation energy −136 kJ/mol